## Crystal structures (calculated, machine-learned potential, ±0.05 eV/atom)

CsMg14Mn
Space group P-6m2 (No. 187), 16 atoms in the conventional cell
Cell: a = 6.525 Å, c = 10.729 Å
Cs ×1 at 0.6667 0.3333 0.5000
Mg ×3 at 0.6580 0.8290 0.0000
Mg ×3 at 0.6756 0.8378 0.5000
Mg ×6 at 0.8354 0.1646 0.2256
Mg ×2 at 0.3333 0.6667 0.2590
Mn ×1 at 0.6667 0.3333 0.0000
Volume 395.6 Å³ per formula unit, formation energy 0.203 eV/atom

CsMg14Mo
Space group P-6m2 (No. 187), 16 atoms in the conventional cell
Cell: a = 6.469 Å, c = 10.560 Å
Cs ×1 at 0.0000 0.0000 0.0000
Mg ×3 at 0.0113 0.5056 0.0000
Mg ×3 at 0.9884 0.4942 0.5000
Mg ×6 at 0.1646 0.8354 0.2823
Mg ×2 at 0.6667 0.3333 0.2356
Mo ×1 at 0.0000 0.0000 0.5000
Volume 382.7 Å³ per formula unit, formation energy 0.289 eV/atom

CsMg14Mo
Space group Amm2 (No. 38), 32 atoms in the conventional cell
Cell: a = 10.617 Å, b = 6.412 Å, c = 11.184 Å
Cs ×2 at 0.5000 0.5000 0.7065
Mg ×2 at 0.0000 0.5000 0.6572
Mg ×2 at 0.0000 0.0000 0.6599
Mg ×4 at 0.5000 0.7406 0.4404
Mg ×4 at 0.0000 0.7391 0.4130
Mg ×8 at 0.2490 0.7618 0.5779
Mg ×4 at 0.2172 0.0000 0.3337
Mg ×4 at 0.2711 0.5000 0.3198
Mo ×2 at 0.5000 0.0000 0.6532
Volume 380.7 Å³ per formula unit, formation energy 0.315 eV/atom

CsNaMg6
Space group Cm (No. 8), 16 atoms in the conventional cell
Cell: a = 14.789 Å, b = 5.088 Å, c = 6.833 Å, β = 97.76 °
Cs ×2 at 0.1866 0.5000 0.7993
Na ×2 at 0.8974 0.5000 0.6733
Mg ×2 at 0.2977 0.5000 0.3195
Mg ×2 at 0.9807 0.0000 0.0065
Mg ×2 at 0.0762 0.5000 0.2700
Mg ×2 at 0.1830 0.0000 0.2850
Mg ×2 at 0.0002 0.0000 0.4753
Mg ×2 at 0.8778 0.5000 0.1711
Volume 254.7 Å³ per formula unit, formation energy 0.131 eV/atom

CsNaMg6
Space group Cm (No. 8), 16 atoms in the conventional cell
Cell: a = 19.210 Å, b = 4.832 Å, c = 5.961 Å, β = 96.58 °
Cs ×2 at 0.6616 0.5000 0.7247
Na ×2 at 0.5576 0.0000 0.2130
Mg ×2 at 0.8883 0.5000 0.6019
Mg ×2 at 0.8735 0.5000 0.0971
Mg ×2 at 0.4703 0.5000 0.8869
Mg ×2 at 0.4483 0.5000 0.3733
Mg ×2 at 0.7810 0.0000 0.2955
Mg ×2 at 0.8152 0.0000 0.8077
Volume 274.9 Å³ per formula unit, formation energy 0.157 eV/atom

CsNaMg14O15
Space group Pmm2 (No. 25), 31 atoms in the conventional cell
Cell: a = 4.139 Å, b = 8.239 Å, c = 10.477 Å
Cs ×1 at 0.0000 0.0000 0.4380
Na ×1 at 0.0000 0.5000 0.0242
Mg ×1 at 0.0000 0.0000 0.9789
Mg ×1 at 0.0000 0.5000 0.4818
Mg ×2 at 0.5000 0.2593 0.9842
Mg ×2 at 0.5000 0.2579 0.5775
Mg ×1 at 0.5000 0.5000 0.7919
Mg ×1 at 0.5000 0.0000 0.7723
Mg ×1 at 0.5000 0.5000 0.2701
Mg ×1 at 0.5000 0.0000 0.1690
Mg ×2 at 0.0000 0.2293 0.7725
Mg ×2 at 0.0000 0.2510 0.1811
O ×1 at 0.0000 0.0000 0.7885
O ×1 at 0.0000 0.5000 0.2559
O ×1 at 0.0000 0.0000 0.1748
O ×2 at 0.5000 0.2676 0.7732
O ×2 at 0.5000 0.2507 0.1933
O ×1 at 0.5000 0.5000 0.9695
O ×1 at 0.5000 0.0000 0.9766
O ×1 at 0.5000 0.5000 0.4687
O ×1 at 0.5000 0.0000 0.5850
O ×2 at 0.0000 0.2457 0.9792
O ×2 at 0.0000 0.3038 0.5914
Volume 357.3 Å³ per formula unit, formation energy -2.685 eV/atom


## Crystal structures (±5 kJ/mol per atom)

CsNaMg14O15
Space group Pmm2 (No. 25), 31 atoms in the conventional cell
Cell: a = 4.344 Å, b = 8.738 Å, c = 8.418 Å
Cs ×1; neighbours 13 O at 2.38–3.90 Å
Na ×1; neighbours 6 O at 2.10–2.34 Å
Mg ×1; neighbours 6 O at 1.91–2.32 Å
Mg ×1; neighbours 5 O at 1.88–2.19 Å
Mg ×2; neighbours 6 O at 2.09–2.28 Å
Mg ×2; neighbours 6 O at 2.06–2.20 Å
Mg ×1; neighbours 6 O at 2.03–2.25 Å
Mg ×1; neighbours 4 O at 1.92–2.30 Å
Mg ×1; neighbours 6 O at 2.12–2.18 Å
Mg ×1; neighbours 6 O at 1.96–2.24 Å
Mg ×2; neighbours 5 O at 1.89–2.20 Å
Mg ×2; neighbours 6 O at 2.02–2.32 Å
O ×1; neighbours 5 Mg at 1.89–2.18 Å, 1 Na at 2.34 Å
O ×1; neighbours 5 Mg at 1.91–2.22 Å, 1 Na at 2.19 Å
O ×1; neighbours 5 Mg at 1.88–2.18 Å, 1 Cs at 3.05 Å
O ×2; neighbours 6 Mg at 2.12–2.25 Å, 2 Cs at 3.25 Å
O ×2; neighbours 6 Mg at 2.06–2.19 Å
O ×1; neighbours 4 Mg at 2.03–2.12 Å, 2 Na at 2.17 Å
O ×1; neighbours 4 Mg at 1.96–2.30 Å, 2 Cs at 2.38 Å
O ×1; neighbours 6 Mg at 2.10–2.17 Å
O ×1; neighbours 6 Mg at 1.92–2.24 Å, 2 Cs at 3.90 Å
O ×2; neighbours 4 Mg at 2.02–2.17 Å, 1 Na at 2.10 Å, 1 Cs at 2.45 Å
O ×2; neighbours 6 Mg at 2.07–2.32 Å, 1 Cs at 3.76 Å
Volume 319.5 Å³ per formula unit, formation energy -7940 kJ/mol

CsNaMg14O15
Space group Pmm2 (No. 25), 31 atoms in the conventional cell
Cell: a = 4.345 Å, b = 8.713 Å, c = 8.438 Å
Cs ×1; neighbours 13 O at 2.38–3.98 Å
Na ×1; neighbours 6 O at 2.14–2.41 Å
Mg ×1; neighbours 5 O at 1.89–2.18 Å
Mg ×1; neighbours 6 O at 1.98–2.17 Å
Mg ×2; neighbours 6 O at 2.07–2.22 Å
Mg ×2; neighbours 6 O at 2.09–2.25 Å
Mg ×1; neighbours 6 O at 2.04–2.27 Å
Mg ×1; neighbours 4 O at 1.91–2.40 Å
Mg ×1; neighbours 6 O at 2.13–2.19 Å
Mg ×1; neighbours 6 O at 1.96–2.20 Å
Mg ×2; neighbours 5 O at 1.89–2.21 Å
Mg ×2; neighbours 6 O at 2.07–2.33 Å
O ×1; neighbours 5 Mg at 1.89–2.17 Å, 1 Na at 2.23 Å
O ×1; neighbours 5 Mg at 1.99–2.18 Å, 1 Na at 2.14 Å
O ×1; neighbours 5 Mg at 1.89–2.18 Å, 1 Cs at 2.98 Å
O ×2; neighbours 6 Mg at 2.10–2.27 Å, 2 Cs at 3.24 Å
O ×2; neighbours 6 Mg at 2.07–2.20 Å
O ×1; neighbours 4 Mg at 2.04–2.14 Å, 2 Na at 2.17 Å
O ×1; neighbours 6 Mg at 1.91–2.22 Å, 2 Cs at 3.98 Å
O ×1; neighbours 6 Mg at 2.08–2.19 Å
O ×1; neighbours 4 Mg at 1.96–2.40 Å, 2 Cs at 2.38 Å
O ×2; neighbours 5 Mg at 1.99–2.33 Å, 1 Na at 2.41 Å, 1 Cs at 3.73 Å
O ×2; neighbours 5 Mg at 1.98–2.18 Å, 1 Cs at 2.54 Å
Volume 319.4 Å³ per formula unit, formation energy -8036 kJ/mol

CsMg14Nb
Space group P1 (No. 1), 16 atoms in the conventional cell
Cell: a = 6.060 Å, b = 6.570 Å, c = 10.123 Å, α = 98.93 °, β = 91.66 °, γ = 105.32 °
Cs ×1; neighbours 3 Nb at 3.04–4.91 Å, 16 Mg at 3.16–4.69 Å, 2 Cs at 6.06 Å
Mg ×1; neighbours 12 Mg at 3.07–3.45 Å
Mg ×1; neighbours 12 Mg at 2.98–3.45 Å
Mg ×1; neighbours 2 Nb at 3.00–3.23 Å, 7 Mg at 3.11–3.45 Å, 2 Cs at 3.30–3.34 Å
Mg ×1; neighbours 12 Mg at 3.08–3.49 Å, 1 Cs at 4.50 Å
Mg ×1; neighbours 2 Nb at 2.96–3.63 Å, 6 Mg at 2.99–3.45 Å, 2 Cs at 3.16–3.33 Å
Mg ×1; neighbours 12 Mg at 2.98–3.45 Å
Mg ×1; neighbours 9 Mg at 3.06–3.51 Å, 1 Cs at 3.35 Å, 1 Nb at 3.50 Å
Mg ×1; neighbours 8 Mg at 2.98–3.41 Å, 1 Cs at 3.44 Å
Mg ×1; neighbours 9 Mg at 2.99–3.39 Å, 1 Nb at 3.06 Å, 1 Cs at 3.56 Å
Mg ×1; neighbours 10 Mg at 2.97–3.52 Å, 1 Nb at 3.09 Å, 1 Cs at 3.55 Å
Mg ×1; neighbours 1 Nb at 3.07 Å, 11 Mg at 3.08–3.51 Å, 2 Cs at 4.44 Å
Mg ×1; neighbours 9 Mg at 2.97–3.41 Å, 1 Cs at 3.33 Å, 1 Nb at 3.36 Å
Mg ×1; neighbours 9 Mg at 3.04–3.43 Å, 1 Nb at 3.08 Å, 2 Cs at 3.65–4.69 Å
Mg ×1; neighbours 1 Nb at 3.04 Å, 10 Mg at 3.06–3.52 Å, 2 Cs at 3.65–3.87 Å
Nb ×1; neighbours 11 Mg at 2.96–3.63 Å, 3 Cs at 3.04–4.91 Å
Volume 383.0 Å³ per formula unit, formation energy 350 kJ/mol

CsMg6Ni
Space group Pm (No. 6), 8 atoms in the conventional cell
Cell: a = 5.387 Å, b = 4.775 Å, c = 8.961 Å, β = 105.56 °
Cs ×1; neighbours 1 Ni at 3.32 Å, 15 Mg at 3.74–4.54 Å, 4 Cs at 4.77–5.39 Å
Mg ×1; neighbours 2 Ni at 2.56–2.88 Å, 7 Mg at 2.96–3.14 Å, 1 Cs at 3.74 Å
Mg ×1; neighbours 1 Ni at 2.46 Å, 7 Mg at 3.00–3.16 Å, 2 Cs at 3.86–4.54 Å
Mg ×1; neighbours 6 Mg at 2.88–3.51 Å, 2 Ni at 2.91 Å, 4 Cs at 3.97–4.16 Å
Mg ×1; neighbours 2 Ni at 2.70 Å, 8 Mg at 2.88–3.51 Å, 2 Cs at 4.31 Å
Mg ×1; neighbours 5 Mg at 3.00–3.37 Å, 4 Cs at 3.84–3.94 Å
Mg ×1; neighbours 9 Mg at 3.09–3.37 Å, 2 Cs at 4.21 Å
Ni ×1; neighbours 7 Mg at 2.46–2.91 Å, 1 Cs at 3.32 Å
Volume 222.1 Å³ per formula unit, formation energy 124 kJ/mol